## Crystal structures (calculated, ±1.2 kcal/mol per atom)

Ni2Pr2I
Space group P6_3/mmc (No. 194), 10 atoms in the conventional cell
Cell: a = 4.080 Å, c = 17.035 Å
Pr ×4 at 0.0000 0.0000 0.6056
Ni ×4 at 0.6667 0.3333 0.5008
I ×2 at 0.6667 0.3333 0.2500
Volume 122.8 Å³ per formula unit, formation energy -86 kcal/mol

Hf2P
Space group Pnnm (No. 58), 36 atoms in the conventional cell
Cell: a = 12.190 Å, b = 14.986 Å, c = 3.584 Å
Hf ×4 at 0.8834 0.4158 0.0000
Hf ×4 at 0.8124 0.2095 0.0000
Hf ×4 at 0.4742 0.3941 0.0000
Hf ×4 at 0.0966 0.2537 0.0000
Hf ×4 at 0.1611 0.0217 0.0000
Hf ×4 at 0.5879 0.0763 0.0000
P ×4 at 0.6874 0.3500 0.0000
P ×4 at 0.4423 0.2119 0.0000
P ×4 at 0.2443 0.4087 0.0000
Volume 54.6 Å³ per formula unit, formation energy -78 kcal/mol